Relaxed crystal structure (computed, from a machine-learned potential, ±3 kJ/mol per atom)

Na6Hf2Si5Ge2SO24
Space group P1 (No. 1), 120 atoms in the conventional cell
Cell: a = 8.740 Å, b = 8.746 Å, c = 22.149 Å, α = 89.93 °, β = 89.93 °, γ = 60.34 °
Na: neighbours 4 to 8 O at 2.22–3.00 Å
Hf: neighbours 6 O at 1.94–2.30 Å
Si: neighbours 4 O at 1.59–1.68 Å
Ge: neighbours 5 to 6 O at 1.76–2.12 Å
S: neighbours 4 O at 1.44–1.50 Å
O: neighbours 0 to 1 Si at 1.59–1.68 Å, 0 to 1 Hf at 1.94–2.30 Å, 0 to 3 Na at 2.22–3.00 Å, 0 to 1 Ge at 1.76–2.12 Å, 0 to 1 S at 1.44–1.50 Å
Volume 490.4 Å³ per formula unit, formation energy -10420 kJ/mol